# Relaxed crystal structure (calculated, from a machine-learned potential, ±3 kJ/mol per atom)

K2Cd3S3O16
Space group P2_1 (No. 4), 48 atoms in the conventional cell
Cell: a = 8.540 Å, b = 8.385 Å, c = 10.736 Å, β = 113.50 °
K ×2 at 0.7884 0.6019 0.8799; neighbours 8 O at 2.66–3.16 Å
K ×2 at 0.4170 0.5975 0.1244; neighbours 9 O at 2.71–3.45 Å
Cd ×2 at 0.0950 0.4873 0.6682; neighbours 6 O at 2.21–2.48 Å
Cd ×2 at 0.9334 0.4835 0.3349; neighbours 6 O at 2.21–2.51 Å
Cd ×2 at 0.3540 0.7654 0.5001; neighbours 6 O at 2.26–2.38 Å
S ×2 at 0.0752 0.7424 0.1666; neighbours 4 O at 1.46–1.49 Å
S ×2 at 0.4053 0.7433 0.8373; neighbours 4 O at 1.46–1.49 Å
S ×2 at 0.7123 0.6626 0.5068; neighbours 4 O at 1.48 Å
O ×2 at 0.2417 0.6994 0.2777; neighbours 1 S at 1.49 Å, 1 Cd at 2.26 Å, 1 K at 2.77 Å
O ×2 at 0.4604 0.7118 0.7246; neighbours 1 S at 1.49 Å, 1 Cd at 2.26 Å, 1 K at 2.78 Å
O ×2 at 0.0211 0.9015 0.1929; neighbours 1 S at 1.48 Å, 1 Cd at 2.21 Å, 1 K at 2.66 Å
O ×2 at 0.3140 0.8969 0.8156; neighbours 1 S at 1.48 Å, 1 Cd at 2.21 Å, 1 K at 2.71 Å
O ×2 at 0.0969 0.7454 0.0388; neighbours 1 S at 1.46 Å, 3 K at 2.78–3.16 Å
O ×2 at 0.5564 0.7503 0.9642; neighbours 1 S at 1.46 Å, 3 K at 2.77–3.10 Å
O ×2 at 0.9433 0.6241 0.1597; neighbours 1 S at 1.48 Å, 1 Cd at 2.25 Å, 1 K at 2.76 Å
O ×2 at 0.2907 0.6142 0.8446; neighbours 1 S at 1.48 Å, 1 Cd at 2.23 Å, 1 K at 2.76 Å
O ×2 at 0.6195 0.8125 0.5022; neighbours 1 S at 1.48 Å, 1 Cd at 2.29 Å
O ×2 at 0.6055 0.5303 0.5193; neighbours 1 S at 1.48 Å, 1 Cd at 2.27 Å
O ×2 at 0.8759 0.6663 0.6270; neighbours 1 S at 1.48 Å, 1 Cd at 2.30 Å, 1 K at 3.14 Å
O ×2 at 0.7396 0.6461 0.3801; neighbours 1 S at 1.48 Å, 1 Cd at 2.34 Å, 1 K at 3.04 Å
O ×2 at 0.8302 0.9036 0.7348; neighbours 1 Cd at 2.51 Å, 2 K at 3.07–3.45 Å
O ×2 at 0.6085 0.8935 0.2744; neighbours 1 Cd at 2.48 Å, 1 K at 3.05 Å
O ×2 at 0.1149 0.6437 0.5002; neighbours 1 O at 1.52 Å, 3 Cd at 2.27–2.29 Å
O ×2 at 0.9198 0.3221 0.5018; neighbours 1 O at 1.52 Å, 3 Cd at 2.28–2.38 Å
Volume 352.5 Å³ per formula unit, formation energy -2937 kJ/mol

---

# Relaxed crystal structures (±0.05 eV/atom)

### Rb2CuVF6
Space group Fm-3m (No. 225), 40 atoms in the conventional cell
Cell: a = 8.359 Å
Rb ×8 at 0.2500 0.2500 0.7500; neighbours 12 F at 2.96 Å
V ×4 at 0.5000 0.0000 0.0000; neighbours 6 F at 1.94 Å
Cu ×4 at 0.0000 0.0000 0.0000; neighbours 6 F at 2.24 Å
F ×24 at 0.5000 0.5000 0.7317; neighbours 1 V at 1.94 Å, 1 Cu at 2.24 Å, 4 Rb at 2.96 Å
Volume 146.0 Å³ per formula unit, formation energy -2.796 eV/atom

---

### MgPm2S4
Space group I-42d (No. 122), 28 atoms in the conventional cell
Cell: a = 8.196 Å, c = 8.650 Å
Pm ×8 at 0.2500 0.1288 0.8750; neighbours 8 S at 2.74–3.10 Å
Mg ×4 at 0.0000 0.0000 0.5000; neighbours 4 S at 2.61 Å
S ×16 at 0.1956 0.0693 0.1923; neighbours 1 Mg at 2.61 Å, 4 Pm at 2.74–3.10 Å
Volume 145.3 Å³ per formula unit, formation energy -2.164 eV/atom

---

### KTiTaO5
Space group Pnma (No. 62), 32 atoms in the conventional cell
Cell: a = 6.384 Å, b = 3.789 Å, c = 18.340 Å
K ×4 at 0.7870 0.2500 0.6948; neighbours 9 O at 2.78–3.54 Å
Ta ×4 at 0.7680 0.2500 0.3902; neighbours 6 O at 1.79–2.30 Å
Ti ×4 at 0.3174 0.2500 0.4665; neighbours 6 O at 1.76–2.23 Å
O ×4 at 0.6449 0.2500 0.5083; neighbours 3 Ti at 1.96–2.23 Å, 1 Ta at 2.30 Å, 1 K at 3.54 Å
O ×4 at 0.8440 0.2500 0.2962; neighbours 1 Ta at 1.79 Å, 4 K at 2.78–3.03 Å
O ×4 at 0.0633 0.2500 0.4292; neighbours 1 Ti at 1.76 Å, 1 Ta at 2.02 Å, 2 K at 3.11 Å
O ×4 at 0.2383 0.2500 0.5803; neighbours 2 Ta at 1.97 Å, 1 Ti at 2.15 Å
O ×4 at 0.4613 0.2500 0.3787; neighbours 1 Ti at 1.85 Å, 1 Ta at 1.97 Å, 2 K at 2.81 Å
Volume 110.9 Å³ per formula unit, formation energy -3.041 eV/atom

---

### Sr3BPO3
Space group P6_3/mmc (No. 194), 16 atoms in the conventional cell
Cell: a = 5.233 Å, c = 12.662 Å
Sr ×4 at 0.6667 0.3333 0.8994; neighbours 3 O at 2.51 Å, 3 P at 3.28 Å
Sr ×2 at 0.0000 0.0000 0.7500; neighbours 6 O at 2.62 Å, 2 P at 3.17 Å
B ×2 at 0.6667 0.3333 0.2500; neighbours 3 O at 1.38 Å
P ×2 at 0.0000 0.0000 0.5000; neighbours 8 Sr at 3.17–3.28 Å
O ×6 at 0.4852 0.9704 0.7500; neighbours 1 B at 1.38 Å, 4 Sr at 2.51–2.62 Å
Volume 150.1 Å³ per formula unit, formation energy -2.635 eV/atom

---

### CsBSe3
Space group P2_1/c (No. 14), 20 atoms in the conventional cell
Cell: a = 7.459 Å, b = 12.620 Å, c = 6.147 Å, β = 106.92 °
Cs ×4 at 0.2397 0.5761 0.2909; neighbours 12 Se at 3.55–4.38 Å
B ×4 at 0.7967 0.7300 0.3417; neighbours 4 Se at 2.04–2.08 Å
Se ×4 at 0.5589 0.6820 0.8354; neighbours 1 B at 2.08 Å, 1 Se at 2.35 Å, 4 Cs at 3.74–4.38 Å
Se ×4 at 0.9552 0.6935 0.6645; neighbours 2 B at 2.04–2.06 Å, 4 Cs at 3.55–4.09 Å
Se ×4 at 0.2996 0.4086 0.8237; neighbours 1 B at 2.05 Å, 1 Se at 2.35 Å, 4 Cs at 3.70–3.88 Å
Volume 138.4 Å³ per formula unit, formation energy -0.736 eV/atom

---

### Y3P
Space group Pm-3m (No. 221), 4 atoms in the conventional cell
Cell: a = 4.546 Å
Y ×3 at 0.5000 0.0000 0.0000; neighbours 4 P at 3.21 Å, 14 Y at 3.21–4.55 Å
P ×1 at 0.5000 0.5000 0.5000; neighbours 12 Y at 3.21 Å
Volume 94.0 Å³ per formula unit, formation energy -0.325 eV/atom

---

### SrS2O10
Space group P3_221 (No. 154), 39 atoms in the conventional cell
Cell: a = 6.435 Å, c = 14.953 Å
Sr ×3 at 0.3372 0.0000 0.6667; neighbours 8 O at 2.51–3.19 Å
S ×6 at 0.5763 0.7565 0.4749; neighbours 3 O at 1.45 Å, 1 S at 2.14 Å
O ×6 at 0.4890 0.8188 0.5538; neighbours 1 S at 1.45 Å, 1 Sr at 2.51 Å
O ×6 at 0.9622 0.7606 0.5730; neighbours 1 S at 1.45 Å, 1 Sr at 2.54 Å
O ×6 at 0.3885 0.5802 0.4182; neighbours 1 S at 1.45 Å, 1 Sr at 2.53 Å
O ×6 at 0.8271 0.7258 0.7626; neighbours 1 O at 1.20 Å, 1 Sr at 3.19 Å
O ×6 at 0.9263 0.2479 0.6098; neighbours 1 O at 1.20 Å
Volume 178.7 Å³ per formula unit, formation energy -1.386 eV/atom

---

### NaBa3N
Space group P6_3/mmc (No. 194), 10 atoms in the conventional cell
Cell: a = 8.386 Å, c = 6.931 Å
Ba ×6 at 0.7113 0.8557 0.7500; neighbours 2 N at 2.72 Å, 6 Ba at 3.63–4.05 Å, 4 Na at 4.21–4.42 Å
Na ×2 at 0.3333 0.6667 0.2500; neighbours 12 Ba at 4.21–4.42 Å
N ×2 at 0.0000 0.0000 0.0000; neighbours 6 Ba at 2.72 Å
Volume 211.0 Å³ per formula unit, formation energy -0.334 eV/atom